## Relaxed crystal structure (calculated, ±0.7 kcal/mol per atom)

Sr3Co2LaGaO9
Space group Cm (No. 8), 32 atoms in the conventional cell
Cell: a = 29.460 Å, b = 3.739 Å, c = 3.796 Å, β = 96.94 °
Sr ×2 at 0.8313 0.5000 0.2726; neighbours 9 O at 2.55–2.72 Å
Sr ×2 at 0.7383 0.0000 0.6850; neighbours 9 O at 2.40–2.73 Å
Sr ×2 at 0.9548 0.5000 0.3931; neighbours 9 O at 2.53–2.85 Å
La ×2 at 0.6168 0.0000 0.5731; neighbours 9 O at 2.36–2.76 Å
Ga ×2 at 0.8856 0.0000 0.8239; neighbours 5 O at 1.90–1.92 Å
Co ×2 at 0.5369 0.5000 0.0841; neighbours 4 O at 1.74–2.05 Å
Co ×2 at 0.6807 0.5000 0.1303; neighbours 6 O at 1.85–2.35 Å
O ×2 at 0.8203 0.0000 0.7620; neighbours 1 Ga at 1.91 Å, 5 Sr at 2.40–2.68 Å
O ×2 at 0.7440 0.5000 0.1902; neighbours 1 Co at 1.85 Å, 5 Sr at 2.55–2.67 Å
O ×2 at 0.8974 0.5000 0.8370; neighbours 2 Ga at 1.90 Å, 4 Sr at 2.53–2.72 Å
O ×2 at 0.6724 0.5000 0.6222; neighbours 2 Co at 1.91 Å, 2 La at 2.48 Å, 2 Sr at 2.69 Å
O ×2 at 0.6720 0.0000 0.1296; neighbours 2 Co at 1.89 Å, 2 La at 2.48–2.51 Å, 2 Sr at 2.70–2.73 Å
O ×2 at 0.8960 0.0000 0.3334; neighbours 2 Ga at 1.92 Å, 4 Sr at 2.54–2.66 Å
O ×2 at 0.6004 0.5000 0.0363; neighbours 2 Co at 1.90–2.35 Å, 4 La at 2.65–2.76 Å
O ×2 at 0.5399 0.0000 0.3102; neighbours 2 Co at 2.05 Å, 1 La at 2.36 Å, 1 Sr at 2.56 Å
O ×2 at 0.9805 0.0000 0.8872; neighbours 1 Co at 1.74 Å, 4 Sr at 2.69–2.85 Å
Volume 207.5 Å³ per formula unit, formation energy -928 kcal/mol

* * *

## Relaxed crystal structures (±0.05 eV per atom)

LiCoGa2
Space group Imm2 (No. 44), 8 atoms in the conventional cell
Cell: a = 2.874 Å, b = 7.683 Å, c = 4.902 Å
Li ×2 at 0.5000 0.0000 0.2987
Ga ×4 at 0.5000 0.2298 0.6715
Co ×2 at 0.0000 0.0000 0.8572
Volume 54.1 Å³ per formula unit, formation energy -0.62 eV per formula unit

---

LiCoGa2
Space group Fm-3m (No. 225), 16 atoms in the conventional cell
Cell: a = 5.844 Å
Li ×4 at 0.0000 0.0000 0.5000
Ga ×8 at 0.2500 0.7500 0.2500
Co ×4 at 0.0000 0.0000 0.0000
Volume 49.9 Å³ per formula unit, formation energy -1.25 eV per formula unit
Same arrangement of atoms: FeRu2Sn, MgZrPt2, BeTi2Mn, ScNi2Zn